## Crystal structures (calculated, machine-learned potential, ±1.2 kcal/mol per atom)

### LiSc2Tl
Space group Imm2 (No. 44), 8 atoms in the conventional cell
Cell: a = 3.500 Å, b = 4.838 Å, c = 10.169 Å
Li ×2 at 0.5000 0.5000 0.2746; neighbours 2 Tl at 2.71 Å, 8 Sc at 3.01–3.38 Å
Sc ×2 at 0.0000 0.0000 0.2407; neighbours 4 Li at 3.01 Å, 4 Tl at 3.20–3.41 Å, 6 Sc at 3.23–3.50 Å
Sc ×2 at 0.5000 0.0000 0.5072; neighbours 4 Tl at 3.00 Å, 6 Sc at 3.23–3.50 Å, 4 Li at 3.23–3.38 Å
Tl ×2 at 0.0000 0.5000 0.4775; neighbours 2 Li at 2.71 Å, 8 Sc at 3.00–3.41 Å, 2 Tl at 3.50 Å
Volume 86.1 Å³ per formula unit, formation energy -14 kcal/mol

---

### LiScTl2
Space group Fm-3m (No. 225), 16 atoms in the conventional cell
Cell: a = 6.968 Å
Li ×4 at 0.0000 0.0000 0.0000; neighbours 8 Tl at 3.02 Å, 6 Sc at 3.48 Å
Sc ×4 at 0.5000 0.5000 0.5000; neighbours 8 Tl at 3.02 Å, 6 Li at 3.48 Å
Tl ×8 at 0.7500 0.2500 0.2500; neighbours 4 Li at 3.02 Å, 4 Sc at 3.02 Å, 6 Tl at 3.48 Å
Volume 84.6 Å³ per formula unit, formation energy -32 kcal/mol

---

### LiScZr
Space group R3m (No. 160), 9 atoms in the conventional cell
Cell: a = 3.159 Å, c = 24.121 Å
Li ×3 at 0.0000 0.0000 0.1657; neighbours 6 Li at 3.16 Å, 3 Zr at 3.29 Å, 3 Sc at 3.34 Å
Zr ×3 at 0.0000 0.0000 0.3855; neighbours 3 Sc at 3.10 Å, 6 Zr at 3.16 Å, 3 Li at 3.29 Å
Sc ×3 at 0.6667 0.3333 0.2818; neighbours 3 Zr at 3.10 Å, 6 Sc at 3.16 Å, 3 Li at 3.34 Å
Volume 69.5 Å³ per formula unit, formation energy 11 kcal/mol

---

### LiSmSe2
Space group I4_1/amd (No. 141), 16 atoms in the conventional cell, origin choice 2
Cell: a = 5.737 Å, c = 11.600 Å
Li ×4 at 0.0000 0.2500 0.3750; neighbours 6 Se at 2.87–2.92 Å
Sm ×4 at 0.5000 0.7500 0.3750; neighbours 6 Se at 2.87 Å
Se ×8 at 0.0000 0.2500 0.6265; neighbours 3 Li at 2.87–2.92 Å, 3 Sm at 2.87 Å
Volume 95.5 Å³ per formula unit, formation energy -175 kcal/mol

---

### LiSmSe2
Space group P4/mmm (No. 123), 4 atoms in the conventional cell
Cell: a = 4.121 Å, c = 5.598 Å
Li ×1 at 0.5000 0.5000 0.0000; neighbours 6 Se at 2.80–2.91 Å
Sm ×1 at 0.0000 0.0000 0.5000; neighbours 6 Se at 2.80–2.91 Å
Se ×1 at 0.5000 0.5000 0.5000; neighbours 2 Li at 2.80 Å, 4 Sm at 2.91 Å
Se ×1 at 0.0000 0.0000 0.0000; neighbours 2 Sm at 2.80 Å, 4 Li at 2.91 Å
Volume 95.1 Å³ per formula unit, formation energy -170 kcal/mol

---

### Li4SnSe4
Space group Pnma (No. 62), 36 atoms in the conventional cell
Cell: a = 14.834 Å, b = 8.205 Å, c = 6.591 Å
Li ×4 at 0.5000 0.5000 0.5000; neighbours 6 Se at 2.74–2.94 Å
Li ×8 at 0.3237 0.4961 0.3218; neighbours 4 Se at 2.51–2.64 Å
Li ×4 at 0.4113 0.7500 0.8793; neighbours 4 Se at 2.54–2.64 Å
Sn ×4 at 0.5922 0.7500 0.1420; neighbours 4 Se at 2.50–2.54 Å
Se ×4 at 0.4311 0.7500 0.2709; neighbours 1 Sn at 2.54 Å, 5 Li at 2.60–2.74 Å
Se ×8 at 0.6614 0.4969 0.2849; neighbours 1 Sn at 2.50 Å, 4 Li at 2.51–2.78 Å
Se ×4 at 0.5818 0.7500 0.7622; neighbours 1 Sn at 2.51 Å, 5 Li at 2.52–2.94 Å
Volume 200.6 Å³ per formula unit, formation energy -236 kcal/mol

---

### Li2SnSe3
Space group Cc (No. 9), 24 atoms in the conventional cell
Cell: a = 12.472 Å, b = 7.187 Å, c = 7.760 Å, β = 120.96 °
Li ×4 at 0.5578 0.0649 0.6508; neighbours 4 Se at 2.50–2.67 Å
Li ×4 at 0.8833 0.0876 0.6214; neighbours 4 Se at 2.47–2.63 Å
Sn ×4 at 0.7405 0.5844 0.6553; neighbours 4 Se at 2.47–2.60 Å
Se ×4 at 0.6004 0.4211 0.7657; neighbours 2 Sn at 2.59 Å, 2 Li at 2.63–2.67 Å
Se ×4 at 0.9336 0.4017 0.7749; neighbours 1 Sn at 2.47 Å, 3 Li at 2.48–2.51 Å
Se ×4 at 0.7650 0.9161 0.7500; neighbours 1 Sn at 2.47 Å, 3 Li at 2.47–2.52 Å
Volume 149.1 Å³ per formula unit, formation energy -134 kcal/mol

---

### LiTaSe2
Space group P-3m1 (No. 164), 4 atoms in the conventional cell
Cell: a = 3.510 Å, c = 6.696 Å
Li ×1 at 0.0000 0.0000 0.0000; neighbours 6 Se at 2.64 Å
Ta ×1 at 0.0000 0.0000 0.5000; neighbours 6 Se at 2.62 Å
Se ×2 at 0.3333 0.6667 0.7479; neighbours 3 Ta at 2.62 Å, 3 Li at 2.64 Å
Volume 71.4 Å³ per formula unit, formation energy -95 kcal/mol